Relaxed crystal structure (computed, from a machine-learned potential, ±0.03 eV per atom)

### CoSi2O6
Space group Pbca (No. 61), 72 atoms in the conventional cell
Cell: a = 4.921 Å, b = 18.144 Å, c = 10.760 Å
Co ×8 at 0.4646 0.1255 0.0352
Si ×8 at 0.6488 0.2297 0.6696
Si ×8 at 0.7385 0.5184 0.8292
O ×8 at 0.7667 0.6773 0.5540
O ×8 at 0.3154 0.9300 0.0533
O ×8 at 0.7670 0.0674 0.3670
O ×8 at 0.9303 0.9636 0.2110
O ×8 at 0.8258 0.8148 0.6262
O ×8 at 0.1597 0.7127 0.7117
Volume 120.1 Å³ per formula unit, formation energy -19.86 eV per formula unit